Crystal structures (calculated, ±5 kJ/mol per atom)

### Ca2NF
Space group Cm (No. 8), 192 atoms in the conventional cell
Cell: a = 12.205 Å, b = 7.039 Å, c = 34.517 Å, β = 90.32 °
Ca: neighbours 3 N at 2.33–2.43 Å, 2 to 4 F at 2.31–3.02 Å
N: neighbours 6 Ca at 2.33–2.43 Å
F: neighbours 4 to 6 Ca at 2.31–3.02 Å
Volume 61.8 Å³ per formula unit, formation energy -835 kJ/mol

### Zn2FeN2
Space group C2/m (No. 12), 20 atoms in the conventional cell
Cell: a = 11.506 Å, b = 3.515 Å, c = 7.377 Å, β = 121.24 °
Zn ×4 at 0.3456 0.0000 0.4975
Zn ×4 at 0.4145 0.5000 0.2236
Fe ×4 at 0.1259 0.5000 0.1112
N ×4 at 0.3043 0.5000 0.3584
N ×4 at 0.5134 0.0000 0.8078
Volume 63.8 Å³ per formula unit, formation energy 28 kJ/mol

### Cs3Bi2I9
Space group P6_3/mmc (No. 194), 28 atoms in the conventional cell
Cell: a = 8.307 Å, c = 20.904 Å
Cs ×4 at 0.6667 0.3333 0.9221
Cs ×2 at 0.0000 0.0000 0.7500
Bi ×4 at 0.6667 0.3333 0.3445
I ×12 at 0.8386 0.6773 0.0802
I ×6 at 0.9813 0.4907 0.7500
Volume 624.6 Å³ per formula unit, formation energy -1408 kJ/mol

### Rb4Ag2MgV2S8
Space group P1 (No. 1), 17 atoms in the conventional cell
Cell: a = 5.997 Å, b = 7.173 Å, c = 11.660 Å, α = 84.53 °, β = 75.82 °, γ = 67.06 °
Rb ×1 at 0.7977 0.7713 0.8902
Rb ×1 at 0.5130 0.2757 0.3834
Rb ×1 at 0.4381 0.7400 0.6352
Rb ×1 at 0.1678 0.2505 0.1115
Mg ×1 at 0.9847 0.7645 0.4933
V ×1 at 0.6130 0.7608 0.2527
V ×1 at 0.3533 0.2578 0.7489
Ag ×1 at 0.1292 0.7596 0.2143
Ag ×1 at 0.8691 0.2525 0.7263
S ×1 at 0.5750 0.5583 0.1356
S ×1 at 0.7517 0.9777 0.1438
S ×1 at 0.8720 0.5741 0.3698
S ×1 at 0.2456 0.9331 0.3767
S ×1 at 0.1001 0.4834 0.6352
S ×1 at 0.7083 0.0558 0.6209
S ×1 at 0.1828 0.0609 0.8535
S ×1 at 0.4335 0.4347 0.8618
Volume 447.9 Å³ per formula unit, formation energy -1732 kJ/mol

### NdTa2O6
Space group P4/mmm (No. 123), 9 atoms in the conventional cell
Cell: a = 3.934 Å, c = 7.895 Å
Nd ×1 at 0.5000 0.5000 0.0000
Ta ×2 at 0.0000 0.0000 0.2583
O ×4 at 0.5000 0.0000 0.2187
O ×1 at 0.0000 0.0000 0.5000
O ×1 at 0.0000 0.0000 0.0000
Volume 122.2 Å³ per formula unit, formation energy -2803 kJ/mol

### FeAs2O4
Space group P4_2/mbc (No. 135), 28 atoms in the conventional cell
Cell: a = 8.432 Å, c = 5.567 Å
Fe ×4 at 0.0000 0.5000 0.2500
As ×8 at 0.3118 0.6738 0.5000
O ×8 at 0.1447 0.6087 0.0000
O ×8 at 0.8174 0.6826 0.2500
Volume 99.0 Å³ per formula unit, formation energy -963 kJ/mol